## Relaxed crystal structures (computed, from a machine-learned potential, ±0.03 eV/atom)

Mg3FeSi2O8
Space group Pmc2_1 (No. 26), 28 atoms in the conventional cell
Cell: a = 5.998 Å, b = 4.737 Å, c = 10.217 Å
Mg ×2 at 0.0000 0.2581 0.7770; neighbours 6 O at 2.05–2.20 Å
Mg ×4 at 0.7500 0.2488 0.4998; neighbours 6 O at 2.05–2.13 Å
Fe ×2 at 0.5000 0.2331 0.2218; neighbours 6 O at 2.06–2.26 Å
Si ×2 at 0.5000 0.6731 0.4053; neighbours 4 O at 1.61–1.65 Å
Si ×2 at 0.0000 0.8213 0.5927; neighbours 4 O at 1.61–1.65 Å
O ×4 at 0.7194 0.5282 0.3380; neighbours 1 Si at 1.64 Å, 2 Mg at 2.06–2.13 Å, 1 Fe at 2.26 Å
O ×4 at 0.2138 0.9729 0.6629; neighbours 1 Si at 1.64 Å, 1 Fe at 2.06 Å, 2 Mg at 2.13–2.20 Å
O ×2 at 0.5000 0.0129 0.4126; neighbours 1 Si at 1.61 Å, 2 Mg at 2.07 Å, 1 Fe at 2.21 Å
O ×2 at 0.0000 0.4816 0.5913; neighbours 1 Si at 1.61 Å, 3 Mg at 2.08–2.17 Å
O ×2 at 0.5000 0.4781 0.0511; neighbours 1 Si at 1.65 Å, 2 Mg at 2.05 Å, 1 Fe at 2.09 Å
O ×2 at 0.0000 0.0287 0.9469; neighbours 1 Si at 1.65 Å, 3 Mg at 2.05–2.07 Å
Volume 145.2 Å³ per formula unit, formation energy -2.979 eV/atom

---

MgFeSi2O6
Space group C2/c (No. 15), 40 atoms in the conventional cell
Cell: a = 9.651 Å, b = 9.038 Å, c = 5.253 Å, β = 108.47 °
Mg ×4 at 0.0000 0.2459 0.2500; neighbours 4 O at 1.96–1.99 Å
Fe ×4 at 0.0000 0.0989 0.7500; neighbours 6 O at 2.09–2.22 Å
Si ×8 at 0.2000 0.4123 0.7391; neighbours 4 O at 1.60–1.65 Å
O ×8 at 0.1458 0.4702 0.9875; neighbours 2 Si at 1.64 Å
O ×8 at 0.1212 0.2593 0.6283; neighbours 1 Si at 1.60 Å, 1 Mg at 1.96 Å, 1 Fe at 2.09 Å
O ×8 at 0.3772 0.5905 0.3416; neighbours 1 Si at 1.62 Å, 1 Mg at 1.99 Å, 2 Fe at 2.10–2.22 Å
Volume 108.6 Å³ per formula unit, formation energy -2.840 eV/atom

---

### Mg6FeSiO8
Space group Cm (No. 8), 32 atoms in the conventional cell
Cell: a = 5.945 Å, b = 6.189 Å, c = 8.438 Å, β = 90.11 °
Mg ×2 at 0.4928 0.5000 0.5001
Mg ×2 at 0.9948 0.5000 0.5004
Mg ×4 at 0.2453 0.2471 0.7474
Mg ×4 at 0.2440 0.2470 0.2518
Fe ×2 at 0.4381 0.5000 0.0008
Si ×2 at 0.0028 0.5000 0.9826
O ×2 at 0.4946 0.5000 0.7464
O ×2 at 0.4933 0.5000 0.2541
O ×2 at 0.9938 0.5000 0.7505
O ×2 at 0.9922 0.5000 0.2655
O ×4 at 0.8159 0.6980 0.9961
O ×4 at 0.2434 0.2498 0.5045
Volume 155.2 Å³ per formula unit, formation energy −2.633 eV/atom

### MgFeSi4O10
Space group P4/ncc (No. 130), 64 atoms in the conventional cell, origin choice 2
Cell: a = 7.207 Å, c = 14.691 Å
Mg ×4 at 0.2500 0.7500 0.5000
Fe ×4 at 0.2500 0.2500 0.5676
Si ×16 at 0.9110 0.4895 0.6444
O ×16 at 0.9823 0.3349 0.5748
O ×16 at 0.0000 0.3094 0.3757
O ×8 at 0.4416 0.9416 0.2500
Volume 190.8 Å³ per formula unit, formation energy −2.930 eV/atom